# Crystal structures (computed, from a machine-learned potential, ±0.05 eV/atom)

### BaH4O6
Space group P1 (No. 1), 22 atoms in the conventional cell
Cell: a = 6.107 Å, b = 6.595 Å, c = 6.775 Å, α = 104.34 °, β = 94.23 °, γ = 99.98 °
Ba ×1; neighbours 11 O at 2.60–3.62 Å
Ba ×1; neighbours 13 O at 2.70–3.62 Å
H ×1; neighbours 1 O at 1.00 Å
H ×1; neighbours 1 O at 1.03 Å
H ×1; neighbours 1 O at 0.99 Å
H ×1; neighbours 1 O at 0.97 Å
H ×1; neighbours 1 O at 0.97 Å
H ×1; neighbours 1 O at 0.99 Å
H ×1; neighbours 1 O at 0.97 Å
H ×1; neighbours 1 O at 1.01 Å
O ×1; neighbours 1 H at 1.00 Å, 1 O at 1.46 Å, 3 Ba at 2.96–3.53 Å
O ×1; neighbours 1 H at 1.01 Å, 1 O at 1.46 Å, 2 Ba at 2.81–2.87 Å
O ×1; neighbours 1 O at 1.34 Å, 2 Ba at 2.81–2.96 Å
O ×1; neighbours 2 H at 0.97–0.99 Å, 2 Ba at 2.74–2.84 Å
O ×1; neighbours 1 H at 1.03 Å, 1 O at 1.46 Å, 3 Ba at 2.86–3.62 Å
O ×1; neighbours 1 H at 0.99 Å, 1 O at 1.46 Å, 2 Ba at 2.91–3.21 Å
O ×1; neighbours 1 O at 1.34 Å, 2 Ba at 2.77–2.84 Å
O ×1; neighbours 1 H at 0.97 Å, 2 Ba at 2.60–2.70 Å
O ×1; neighbours 1 H at 0.97 Å, 1 O at 1.49 Å, 2 Ba at 2.87–2.95 Å
O ×1; neighbours 1 O at 1.33 Å, 1 Ba at 2.86 Å
O ×1; neighbours 1 O at 1.49 Å, 2 Ba at 2.77 Å
O ×1; neighbours 1 O at 1.33 Å, 1 Ba at 2.78 Å
Volume 129.2 Å³ per formula unit, formation energy -1.070 eV/atom

### BaH4O3
Space group Pmc2_1 (No. 26), 16 atoms in the conventional cell
Cell: a = 3.890 Å, b = 6.302 Å, c = 6.873 Å
Ba ×2; neighbours 9 O at 2.79–3.63 Å
H ×2; neighbours 1 O at 0.97 Å
H ×2; neighbours 1 O at 0.96 Å
H ×4; neighbours 1 O at 0.99 Å
O ×2; neighbours 2 H at 0.99 Å, 3 Ba at 2.82–3.63 Å
O ×2; neighbours 1 H at 0.97 Å, 4 Ba at 2.79 Å
O ×2; neighbours 1 H at 0.96 Å, 2 Ba at 2.80 Å
Volume 84.2 Å³ per formula unit, formation energy -1.693 eV/atom


# Crystal structure (±1.2 kcal/mol per atom)

### BaH4O3
Space group P-1 (No. 2), 16 atoms in the conventional cell
Cell: a = 4.136 Å, b = 6.263 Å, c = 6.951 Å, α = 69.18 °, β = 86.65 °, γ = 89.74 °
Ba ×2 at 0.7348 0.6373 0.2139; neighbours 10 O at 2.68–3.59 Å
H ×2 at 0.2495 0.8733 0.4089; neighbours 1 O at 0.96 Å
H ×2 at 0.1665 0.2778 0.3486; neighbours 1 O at 0.97 Å
H ×2 at 0.4558 0.8251 0.8274; neighbours 1 O at 1.00 Å
H ×2 at 0.0769 0.8304 0.8324; neighbours 1 O at 0.99 Å
O ×2 at 0.2647 0.8910 0.8803; neighbours 2 H at 0.99 Å, 4 Ba at 2.79–3.59 Å
O ×2 at 0.2091 0.7148 0.4311; neighbours 1 H at 0.96 Å, 3 Ba at 2.68–2.71 Å
O ×2 at 0.2363 0.3228 0.2039; neighbours 1 H at 0.97 Å, 3 Ba at 2.82–2.88 Å
Volume 84.0 Å³ per formula unit, formation energy -312 kcal/mol